Polymorphs of Tb3Th (computed, ±7 meV/atom)

A) P6_3/mmc, 126.5 Å³ per formula unit, relative energy 0 meV/atom
   Tb: 4 Th at 3.52–3.57 Å, 8 Tb at 3.53–3.58 Å
   Th: 12 Tb at 3.52–3.57 Å, 6 Th at 5.02 Å
B) I4/mmm, 125.1 Å³ per formula unit, relative energy 0 meV/atom
   Tb: 4 Th at 3.54 Å, 8 Tb at 3.54 Å
   Tb: 8 Tb at 3.54 Å, 6 Th at 3.54–5.00 Å
   Th: 14 Tb at 3.54–5.00 Å, 4 Th at 5.00 Å

---

Polymorphs of ThTi2O6 (±1.4 kcal/mol)

a) C2/c, 107.7 Å³ per formula unit, relative energy 0.0 kcal/mol; a = 10.760 Å, b = 8.542 Å, c = 5.181 Å, β = 115.2 °
   Th (0.000, 0.188, 0.750): 8 O at 2.32–2.61 Å
   Ti (0.230, 0.582, 0.939): 6 O at 1.85–2.01 Å
   O (0.860, 0.258, 0.969): 2 Ti at 1.85–2.01 Å, 1 Th at 2.32 Å
   O (0.138, 0.590, 0.530): 2 Ti at 1.92–1.94 Å, 1 Th at 2.46 Å
   O (0.636, 0.540, 0.155): 2 Ti at 2.00 Å, 2 Th at 2.35–2.61 Å
b) C2/m, 114.4 Å³ per formula unit, relative energy 1.6 kcal/mol; a = 9.817 Å, b = 3.813 Å, c = 7.012 Å, β = 119.4 °
   Th (0.500, 0.500, 0.000): 8 O at 2.31–2.80 Å
   Ti (0.323, 0.500, 0.394): 6 O at 1.85–2.09 Å
   O (0.277, 0.000, 0.404): 3 Ti at 1.97–2.09 Å, 1 Th at 2.80 Å
   O (0.156, 0.500, 0.108): 1 Ti at 1.87 Å, 2 Th at 2.33 Å
   O (0.524, 0.500, 0.688): 2 Ti at 1.85–2.04 Å, 1 Th at 2.31 Å

---

Crystal structures (±0.07 eV per atom)

TmTh3
Space group Pm-3m (No. 221), 4 atoms in the conventional cell
Cell: a = 5.019 Å
Tm ×1 at 0.0000 0.0000 0.0000
Th ×3 at 0.0000 0.5000 0.5000
Volume 126.5 Å³ per formula unit, formation energy 0.00 eV per formula unit
Same arrangement of atoms: EuTh3, Pm3Ge, MgNp3, MgCe3

Na3SbP2O9
Space group P2_12_12_1 (No. 19), 60 atoms in the conventional cell
Cell: a = 6.946 Å, b = 9.245 Å, c = 12.322 Å
Na ×4 at 0.8750 0.8931 0.1549
Na ×4 at 0.7563 0.4143 0.5148
Na ×4 at 0.3168 0.7558 0.2418
Sb ×4 at 0.0228 0.7538 0.4960
P ×4 at 0.7738 0.6257 0.2985
P ×4 at 0.7355 0.9700 0.9211
O ×4 at 0.9542 0.7114 0.3450
O ×4 at 0.5482 0.0427 0.9710
O ×4 at 0.2486 0.4926 0.6985
O ×4 at 0.0939 0.5480 0.5145
O ×4 at 0.7075 0.5302 0.8310
O ×4 at 0.2591 0.3160 0.5425
O ×4 at 0.2235 0.1961 0.9446
O ×4 at 0.5902 0.6961 0.3541
O ×4 at 0.7601 0.6624 0.1814
Volume 197.8 Å³ per formula unit, formation energy -35.13 eV per formula unit

Fe2AlGe
Space group Fm-3m (No. 225), 16 atoms in the conventional cell
Cell: a = 5.715 Å
Al ×4 at 0.0000 0.0000 0.0000
Fe ×8 at 0.7500 0.7500 0.7500
Ge ×4 at 0.0000 0.5000 0.0000
Volume 46.7 Å³ per formula unit, formation energy -0.57 eV per formula unit
Same arrangement of atoms: Sc2NiPd, LiPd2Au, Ti2VIr, ScAu2In

---

ZThUS5, Z = La, Pr, Nd and Sm, space group P2_12_12_1 (No. 19) (±0.04 eV/atom)

compound  a (Å)  b (Å)  c (Å)   volume per formula unit (Å³)  Z–S distance (Å)  formation energy (eV/atom)
LaThUS5   7.470  8.158  11.996  182.8                         2.88              -2.219
PrThUS5   7.434  8.083  11.926  179.1                         2.84              -2.196
NdThUS5   7.427  8.065  11.908  178.3                         2.83              -2.193
SmThUS5   7.426  8.097  11.833  177.9                         2.86              -2.193

---

Crystal structures (±0.05 eV per atom)

ThU4O10
Space group I4/mmm (No. 139), 30 atoms in the conventional cell
Cell: a = 3.866 Å, c = 27.340 Å
Th ×2 at 0.5000 0.5000 0.5000; neighbours 8 O at 2.39 Å
U ×4 at 0.0000 0.0000 0.3987; neighbours 8 O at 2.36 Å
U ×4 at 0.5000 0.5000 0.2995; neighbours 8 O at 2.36 Å
O ×8 at 0.5000 0.0000 0.0515; neighbours 2 U at 2.37 Å, 2 Th at 2.39 Å
O ×4 at 0.5000 0.0000 0.2500; neighbours 4 U at 2.36 Å
O ×8 at 0.0000 0.5000 0.1508; neighbours 4 U at 2.36 Å
Volume 204.3 Å³ per formula unit, formation energy -57.87 eV per formula unit
Same arrangement of atoms: Ce4ThO10, CeZr4O10, Ce4ZrO10, CePr4O10

---

Ba2ZnS3
Space group Pnma (No. 62), 24 atoms in the conventional cell
Cell: a = 8.750 Å, b = 4.230 Å, c = 16.921 Å
Ba ×4 at 0.2535 0.2500 0.4557; neighbours 7 S at 3.07–3.30 Å
Ba ×4 at 0.0805 0.7500 0.2130; neighbours 8 S at 3.13–4.08 Å
Zn ×4 at 0.8658 0.2500 0.3655; neighbours 4 S at 2.34–2.46 Å
S ×4 at 0.8184 0.2500 0.2283; neighbours 1 Zn at 2.36 Å, 5 Ba at 3.13–3.16 Å
S ×4 at 0.6272 0.2500 0.4282; neighbours 1 Zn at 2.34 Å, 5 Ba at 3.07–3.30 Å
S ×4 at 0.9941 0.7500 0.3989; neighbours 2 Zn at 2.46 Å, 5 Ba at 3.24–4.08 Å
Volume 156.6 Å³ per formula unit, formation energy -12.01 eV per formula unit

---

AlVMoO7
Space group Pnma (No. 62), 40 atoms in the conventional cell
Cell: a = 12.767 Å, b = 5.369 Å, c = 8.134 Å
Al ×4 at 0.6131 0.2500 0.2359; neighbours 6 O at 1.84–1.91 Å
V ×4 at 0.4877 0.7500 0.4307; neighbours 5 O at 1.58–1.98 Å
Mo ×4 at 0.3561 0.2500 0.0457; neighbours 4 O at 1.75 Å
O ×4 at 0.4096 0.7500 0.2796; neighbours 1 V at 1.58 Å
O ×8 at 0.4288 0.5212 0.5969; neighbours 2 V at 1.82–1.98 Å, 1 Al at 1.91 Å
O ×8 at 0.8516 0.9917 0.5849; neighbours 1 Mo at 1.75 Å, 1 Al at 1.84 Å
O ×4 at 0.9739 0.2500 0.3429; neighbours 1 Mo at 1.76 Å, 1 Al at 1.89 Å
O ×4 at 0.7485 0.2500 0.3198; neighbours 1 Mo at 1.76 Å, 1 Al at 1.86 Å
Volume 139.4 Å³ per formula unit, formation energy -24.60 eV per formula unit

---

Na2Zn2O3
Space group P4_32_12 (No. 96), 28 atoms in the conventional cell
Cell: a = 6.157 Å, c = 9.354 Å
Na ×8 at 0.2460 0.0321 0.6450; neighbours 5 O at 2.29–2.93 Å
Zn ×8 at 0.7562 0.9550 0.6146; neighbours 4 O at 1.91–2.06 Å
O ×4 at 0.8215 0.1785 0.7500; neighbours 2 Zn at 1.91 Å, 4 Na at 2.29–2.93 Å
O ×8 at 0.7425 0.0131 0.4066; neighbours 3 Zn at 1.97–2.06 Å, 3 Na at 2.34–2.46 Å
Volume 88.6 Å³ per formula unit, formation energy -11.96 eV per formula unit

---

CoBr2O12
Space group Pa-3 (No. 205), 60 atoms in the conventional cell
Cell: a = 10.060 Å
Co ×4 at 0.0000 0.0000 0.0000; neighbours 6 O at 1.78 Å
Br ×8 at 0.2642 0.2642 0.2642; neighbours 3 O at 1.64 Å
O ×24 at 0.1473 0.3598 0.2041; neighbours 1 Br at 1.64 Å
O ×24 at 0.1680 0.4453 0.4922; neighbours 1 Co at 1.78 Å
Volume 254.5 Å³ per formula unit, formation energy 11.84 eV per formula unit

---

CoSmO3
Space group Pm-3m (No. 221), 5 atoms in the conventional cell
Cell: a = 3.713 Å
Sm ×1 at 0.0000 0.0000 0.0000; neighbours 12 O at 2.63 Å
Co ×1 at 0.5000 0.5000 0.5000; neighbours 6 O at 1.86 Å
O ×3 at 0.0000 0.5000 0.5000; neighbours 2 Co at 1.86 Å, 4 Sm at 2.63 Å
Volume 51.2 Å³ per formula unit, formation energy -12.15 eV per formula unit
Same arrangement of atoms: CsSnI3, RbUO3, BaNbO3, BaPbO3

---

CdSnO3
Space group Pm-3m (No. 221), 5 atoms in the conventional cell
Cell: a = 3.972 Å
Cd ×1 at 0.5000 0.5000 0.5000
Sn ×1 at 0.0000 0.0000 0.0000; neighbours 6 O at 1.99 Å
O ×3 at 0.0000 0.0000 0.5000; neighbours 2 Sn at 1.99 Å
Volume 62.7 Å³ per formula unit, formation energy -6.94 eV per formula unit
Same arrangement of atoms: CoNF3, GeTeO3, CuCrO3, PuIrO3

---

ScMnGe
Space group P-62m (No. 189), 9 atoms in the conventional cell
Cell: a = 6.664 Å, c = 3.931 Å
Sc ×3 at 0.4184 0.4184 0.5000; neighbours 5 Ge at 2.79–2.80 Å, 6 Mn at 3.02–3.12 Å, 6 Sc at 3.46–3.93 Å
Mn ×3 at 0.7616 0.7616 0.0000; neighbours 4 Ge at 2.53–2.60 Å, 2 Mn at 2.75 Å, 6 Sc at 3.02–3.12 Å
Ge ×2 at 0.6667 0.3333 0.0000; neighbours 3 Mn at 2.60 Å, 6 Sc at 2.80 Å
Ge ×1 at 0.0000 0.0000 0.5000; neighbours 6 Mn at 2.53 Å, 3 Sc at 2.79 Å
Volume 50.4 Å³ per formula unit, formation energy -1.95 eV per formula unit
Same arrangement of atoms: VFeAs, FeNiP, TiPdGe, TbPdAl

---

Crystal structures (±1.2 kcal/mol per atom)

LaThUS5
Space group P2_12_12_1 (No. 19), 32 atoms in the conventional cell
Cell: a = 7.470 Å, b = 8.158 Å, c = 11.996 Å
La ×4; neighbours 8 S at 2.88–3.12 Å
Th ×4; neighbours 8 S at 2.83–2.99 Å
U ×4; neighbours 8 S at 2.70–3.75 Å
S ×4; neighbours 2 U at 2.70–2.75 Å, 2 La at 2.88 Å
S ×4; neighbours 2 U at 2.72–2.79 Å, 2 Th at 2.83–2.88 Å
S ×4; neighbours 2 U at 2.83–3.75 Å, 2 Th at 2.87–2.89 Å, 2 La at 2.96–3.02 Å
S ×4; neighbours 1 U at 2.83 Å, 2 Th at 2.93–2.99 Å, 2 La at 3.07–3.12 Å
S ×4; neighbours 1 U at 2.90 Å, 2 Th at 2.96 Å, 2 La at 2.97–2.99 Å
Volume 182.8 Å³ per formula unit, formation energy -409 kcal/mol

---

Mo3H
Space group C2 (No. 5), 8 atoms in the conventional cell
Cell: a = 7.857 Å, b = 4.547 Å, c = 2.764 Å, β = 90.31 °
Mo ×4; neighbours 1 H at 1.84 Å, 7 Mo at 2.69–2.86 Å
Mo ×2; neighbours 2 H at 1.85 Å, 6 Mo at 2.69–2.76 Å
H ×2; neighbours 4 Mo at 1.84 Å
Volume 49.4 Å³ per formula unit, formation energy 13 kcal/mol

---

Ba2ErMoO6
Space group Fm-3m (No. 225), 40 atoms in the conventional cell
Cell: a = 8.338 Å
Ba ×8; neighbours 12 O at 2.95 Å
Er ×4; neighbours 6 O at 2.20 Å
Mo ×4; neighbours 6 O at 1.96 Å
O ×24; neighbours 1 Mo at 1.96 Å, 1 Er at 2.20 Å, 4 Ba at 2.95 Å
Volume 144.9 Å³ per formula unit, formation energy -716 kcal/mol

---

AgCrTiS4
Space group Pmn2_1 (No. 31), 28 atoms in the conventional cell
Cell: a = 3.451 Å, b = 11.109 Å, c = 12.788 Å
Ti ×2; neighbours 6 S at 2.31–2.55 Å
Ti ×2; neighbours 6 S at 2.38–2.53 Å
Cr ×2; neighbours 6 S at 2.38–2.46 Å
Cr ×2; neighbours 6 S at 2.36–2.52 Å
Ag ×2; neighbours 8 S at 2.75–3.04 Å
Ag ×2; neighbours 8 S at 2.76–3.17 Å
S ×2; neighbours 3 Ti at 2.40–2.55 Å, 2 Ag at 2.86–3.17 Å
S ×2; neighbours 3 Cr at 2.36–2.46 Å, 2 Ag at 2.76–2.99 Å
S ×2; neighbours 1 Cr at 2.38 Å, 2 Ti at 2.41 Å, 2 Ag at 3.04 Å
S ×2; neighbours 1 Ti at 2.31 Å, 2 Cr at 2.40 Å, 2 Ag at 2.88 Å
S ×2; neighbours 1 Cr at 2.38 Å, 2 Ti at 2.42 Å, 2 Ag at 2.84 Å
S ×2; neighbours 1 Ti at 2.38 Å, 2 Cr at 2.41 Å, 2 Ag at 2.88 Å
S ×2; neighbours 2 Cr at 2.40 Å, 1 Ti at 2.53 Å, 2 Ag at 2.75 Å
S ×2; neighbours 2 Ti at 2.44 Å, 1 Cr at 2.52 Å, 2 Ag at 2.82 Å
Volume 122.6 Å³ per formula unit, formation energy -147 kcal/mol

---

Pd2N4S9
Space group R-3 (No. 148), 270 atoms in the conventional cell
Cell: a = 32.128 Å, c = 6.376 Å
Pd ×18; neighbours 4 S at 2.27–2.35 Å
Pd ×18; neighbours 4 S at 2.27–2.34 Å
S ×18; neighbours 1 N at 1.67 Å, 2 Pd at 2.32–2.35 Å
S ×18; neighbours 1 N at 1.66 Å, 2 Pd at 2.32 Å
S ×18; neighbours 1 N at 1.57 Å, 1 S at 2.01 Å
S ×18; neighbours 1 S at 2.01 Å, 1 Pd at 2.28 Å
S ×18; neighbours 1 N at 1.62 Å, 1 Pd at 2.27 Å
S ×18; neighbours 1 N at 1.63 Å, 1 Pd at 2.27 Å
S ×18; neighbours 1 N at 1.56 Å, 1 S at 2.01 Å
S ×18; neighbours 2 N at 1.55 Å
S ×18; neighbours 1 S at 2.01 Å, 1 Pd at 2.28 Å
N ×18; neighbours 2 S at 1.56–1.63 Å
N ×18; neighbours 2 S at 1.55–1.66 Å
N ×18; neighbours 2 S at 1.57–1.62 Å
N ×18; neighbours 2 S at 1.56–1.67 Å
Volume 316.7 Å³ per formula unit, formation energy 100 kcal/mol

---

LiFeF4
Space group Pbcn (No. 60), 24 atoms in the conventional cell
Cell: a = 4.462 Å, b = 11.391 Å, c = 4.766 Å
Li ×4; neighbours 6 F at 1.94–2.06 Å
Fe ×4; neighbours 6 F at 1.86–2.00 Å
F ×8; neighbours 2 Fe at 1.97–2.00 Å, 1 Li at 2.06 Å
F ×8; neighbours 1 Fe at 1.86 Å, 2 Li at 1.94 Å
Volume 60.6 Å³ per formula unit, formation energy -388 kcal/mol

---

Polymorphs of ThUS2 (±3 kJ/mol)

a) P4/mmm, 88.0 Å³ per formula unit, relative energy 4.3 kJ/mol
   Th: 6 S at 2.80 Å
   U: 6 S at 2.80 Å
   S: 4 U at 2.80 Å, 2 Th at 2.80 Å
   S: 4 Th at 2.80 Å, 2 U at 2.80 Å
b) R-3m, 87.5 Å³ per formula unit, relative energy 0.0 kJ/mol
   Th: 6 S at 2.84 Å
   U: 6 S at 2.76 Å
   S: 3 U at 2.76 Å, 3 Th at 2.84 Å

---

Polymorphs of ThV2O7 (±6 kJ/mol)

A) Pnnm, 147.2 Å³ per formula unit, energy above the lowest 39.8 kJ/mol; a = 7.077 Å, b = 7.169 Å, c = 23.207 Å
   Th: 8 O at 2.29–2.60 Å
   V: 4 to 5 O at 1.65–2.09 Å
   O: 1 to 3 V at 1.65–2.09 Å, 0 to 2 Th at 2.29–2.60 Å

B) P2_1/c, 142.3 Å³ per formula unit, energy above the lowest 0.0 kJ/mol; a = 6.971 Å, b = 7.176 Å, c = 23.499 Å, β = 104.4 °
   Th: 8 to 9 O at 2.24–2.74 Å
   V: 4 O at 1.62–1.81 Å
   O: 1 to 2 V at 1.62–1.81 Å, 0 to 2 Th at 2.24–2.74 Å